# Mixtures of solids and their lowest-energy products at 0 K (computed)

SnI2 + MgI2: no products of lower energy found
Ce2O3 + Ni: no products of lower energy found
GeSe + Sn -> Ge + SnSe   -49 ± 11 kJ/mol
OsO2 + 2 Ba -> Os + 2 BaO   -821 ± 10 kJ/mol
RuCl3 + Y -> Ru + YCl3   -761 ± 10 kJ/mol
Y2O3 + In: no products of lower energy found
H2O + SnO2: no products of lower energy found
CuBr2 + HoBr3: no products of lower energy found
NdCl3 + CCl3: no products of lower energy found
PCl3 + TiCl4: no products of lower energy found

---

VF5 + Cu → CuF2 + VF3
Formation energies (kJ/mol): VF5 -1508; Cu 0; CuF2 -540; VF3 -1222.
ΔE = 1×(-540) + 1×(-1222) − 1×(-1508) − 1×(0) = -254 ± 13 kJ/mol

SnSe + ZrSe2: no products of lower energy found

---

3 PdS + 3 Pb → PbS + Pd3Pb2S2   -1.41 ± 0.3 eV
FeS + 2 Li → Fe + Li2S   -3.70 ± 0.14 eV
BeI2 + Sn: no products of lower energy found
10 UO3 + 2 Rh → 3 U3O8 + Rh2UO6   -1.69 ± 0.8 eV

---

3 TlBr3 + 2 Ga ⟶ TlBr + 2 TlGaBr4   -7.52 ± 0.3 eV
2 EuCl2 + PdCl2 ⟶ Pd + 2 EuCl3   -0.26 ± 0.18 eV
3 RuS2 + 4 Dy ⟶ 3 Ru + 2 Dy2S3   -17.67 ± 0.4 eV
AsBr3 + SiBr4: no products of lower energy found

---

4 BBr3 + 5 Nb ⟶ 2 NbB2 + 3 NbBr4
Formation energies (kJ/mol): BBr3 -233.4; Nb 0.0; NbB2 -221.3; NbBr4 -481.9.
ΔE = 2×(-221.3) + 3×(-481.9) − 4×(-233.4) − 5×(0.0) ≈ -955 ± 40 kJ/mol

3 SnI4 + 4 La ⟶ 3 Sn + 4 LaI3
Formation energies (kJ/mol): SnI4 -204; La 0; Sn 0; LaI3 -673.
ΔE = 3×(0) + 4×(-673) − 3×(-204) − 4×(0) = -2080 ± 40 kJ/mol

---

6 PuF4 + W ⟶ 6 PuF3 + WF6
Formation energies (eV): PuF4 -18.99; W 0.00; PuF3 -16.44; WF6 -18.60.
ΔE = 6×(-16.44) + 1×(-18.60) − 6×(-18.99) − 1×(0.00) = -3.30 ± 0.6 eV

ThSe2 + MgSe: no products of lower energy found

MnF4 + PuF4: no products of lower energy found

NaI + LiI: no products of lower energy found

AlF3 + Mo: no products of lower energy found

3 MnSe + 2 Ho ⟶ 3 Mn + Ho2Se3
Formation energies (eV): MnSe -1.915; Ho 0.000; Mn 0.000; Ho2Se3 -10.757.
ΔE = 3×(0.000) + 1×(-10.757) − 3×(-1.915) − 2×(0.000) ≈ -5.01 ± 0.3 eV

PdO + 2 EuO ⟶ Pd + Eu2O3
Formation energies (eV): PdO -1.17; EuO -6.18; Pd 0.00; Eu2O3 -17.28.
ΔE = 1×(0.00) + 1×(-17.28) − 1×(-1.17) − 2×(-6.18) = -3.75 ± 0.12 eV

EuF2 + Ni: no products of lower energy found